# Relaxed crystal structures (calculated, ±0.05 eV per atom)

Sm6Ta4Al43
Space group P6_3/mcm (No. 193), 106 atoms in the conventional cell
Cell: a = 11.084 Å, c = 17.856 Å
Sm ×12 at 0.0000 0.4712 0.0956; neighbours 15 Al at 3.06–3.48 Å, 1 Sm at 3.47 Å, 1 Ta at 3.54 Å
Ta ×2 at 0.0000 0.0000 0.0000; neighbours 12 Al at 2.71–2.88 Å
Ta ×6 at 0.0000 0.2714 0.2500; neighbours 10 Al at 2.61–2.75 Å, 2 Sm at 3.54 Å
Al ×12 at 0.5940 0.4453 0.2500; neighbours 1 Ta at 2.72 Å, 7 Al at 2.74–2.86 Å, 2 Sm at 3.11 Å
Al ×12 at 0.0000 0.8412 0.6151; neighbours 2 Ta at 2.71 Å, 7 Al at 2.76–2.95 Å, 1 Sm at 3.48 Å
Al ×12 at 0.4945 0.2473 0.0000; neighbours 6 Al at 2.75–2.86 Å, 4 Sm at 3.13–3.41 Å
Al ×6 at 0.0000 0.8526 0.2500; neighbours 2 Ta at 2.61 Å, 10 Al at 2.83–2.95 Å
Al ×8 at 0.6667 0.3333 0.1258; neighbours 9 Al at 2.72–2.85 Å, 3 Sm at 3.26 Å
Al ×12 at 0.0000 0.7449 0.0299; neighbours 9 Al at 2.75–3.02 Å, 1 Ta at 2.88 Å, 2 Sm at 3.25–3.28 Å
Al ×24 at 0.3952 0.2362 0.1632; neighbours 6 Al at 2.72–2.90 Å, 1 Ta at 2.75 Å, 2 Sm at 3.06–3.35 Å
Volume 949.9 Å³ per formula unit, formation energy -18.35 eV per formula unit

VOF2
Space group P-1 (No. 2), 16 atoms in the conventional cell
Cell: a = 5.064 Å, b = 5.080 Å, c = 9.160 Å, α = 74.35 °, β = 75.15 °, γ = 60.38 °
V ×1 at 0.0000 0.0000 0.0000; neighbours 4 F at 1.89–1.98 Å, 2 O at 1.94 Å
V ×2 at 0.7273 0.7958 0.7511; neighbours 2 O at 1.63–1.65 Å, 4 F at 1.88–2.06 Å
V ×1 at 0.5000 0.5000 0.5000; neighbours 4 F at 1.90 Å, 2 O at 2.01 Å
O ×2 at 0.7837 0.9526 0.8693; neighbours 2 V at 1.65–1.94 Å
O ×2 at 0.4524 0.9068 0.3738; neighbours 2 V at 1.63–2.01 Å
F ×2 at 0.7266 0.5123 0.6317; neighbours 2 V at 1.90–2.03 Å
F ×2 at 0.6130 0.2464 0.1248; neighbours 2 V at 1.88–1.98 Å
F ×2 at 0.8740 0.2908 0.3723; neighbours 2 V at 1.91–1.94 Å
F ×2 at 0.9807 0.3646 0.8674; neighbours 2 V at 1.89–2.06 Å
Volume 48.8 Å³ per formula unit, formation energy -11.25 eV per formula unit

Na15S5ClO20F4
Space group P31m (No. 157), 135 atoms in the conventional cell
Cell: a = 12.092 Å, c = 13.821 Å
Na ×6 at 0.8532 0.5225 0.1437; neighbours 1 F at 2.19 Å, 4 O at 2.32–2.51 Å, 1 Cl at 2.65 Å
Na ×6 at 0.6677 0.8481 0.3296; neighbours 2 F at 2.24–2.36 Å, 5 O at 2.35–3.01 Å
Na ×6 at 0.8277 0.6662 0.7128; neighbours 2 F at 2.22–2.31 Å, 4 O at 2.39–2.46 Å
Na ×3 at 0.0000 0.8173 0.5234; neighbours 2 F at 2.28 Å, 4 O at 2.36–2.41 Å
Na ×3 at 0.4838 0.4838 0.7152; neighbours 2 F at 2.28 Å, 4 O at 2.37–2.47 Å
Na ×6 at 0.6642 0.5107 0.9089; neighbours 4 O at 2.36–2.42 Å, 1 F at 2.42 Å, 1 Cl at 2.86 Å
Na ×6 at 0.3324 0.4833 0.5306; neighbours 2 F at 2.24–2.46 Å, 4 O at 2.33–2.44 Å
Na ×3 at 0.0000 0.8243 0.1332; neighbours 1 F at 2.26 Å, 4 O at 2.39–2.44 Å, 1 Cl at 2.84 Å
Na ×3 at 0.1913 0.0000 0.8949; neighbours 4 O at 2.33–2.43 Å, 1 F at 2.38 Å, 1 Cl at 2.71 Å
Na ×3 at 0.4821 0.4821 0.3252; neighbours 2 F at 2.27–2.30 Å, 4 O at 2.36–2.42 Å
S ×3 at 0.0000 0.6685 0.9171; neighbours 4 O at 1.47 Å
S ×3 at 0.3362 0.0000 0.5065; neighbours 4 O at 1.47 Å
S ×3 at 0.6661 0.6661 0.1253; neighbours 4 O at 1.47 Å
S ×2 at 0.3333 0.6667 0.7229; neighbours 4 O at 1.47 Å
S ×1 at 0.0000 0.0000 0.7001; neighbours 4 O at 1.47 Å
S ×2 at 0.3333 0.6667 0.3488; neighbours 4 O at 1.47 Å
S ×1 at 0.0000 0.0000 0.3274; neighbours 4 O at 1.47 Å
Cl ×2 at 0.6667 0.3333 0.0451; neighbours 6 Na at 2.65–2.86 Å
Cl ×1 at 0.0000 0.0000 0.9967; neighbours 6 Na at 2.71–2.84 Å
O ×3 at 0.6717 0.0000 0.0235; neighbours 1 S at 1.47 Å, 3 Na at 2.39–2.44 Å
O ×6 at 0.2195 0.8852 0.5396; neighbours 1 S at 1.47 Å, 4 Na at 2.33–3.01 Å
O ×6 at 0.5496 0.3293 0.6881; neighbours 1 S at 1.47 Å, 3 Na at 2.33–2.40 Å
O ×6 at 0.4493 0.7807 0.3138; neighbours 1 S at 1.47 Å, 3 Na at 2.35–2.51 Å
O ×3 at 0.5510 0.5510 0.5466; neighbours 1 S at 1.47 Å, 3 Na at 2.35–2.47 Å
O ×2 at 0.6667 0.3333 0.8297; neighbours 1 S at 1.48 Å, 3 Na at 2.42 Å
O ×3 at 0.1152 0.0000 0.7349; neighbours 1 S at 1.47 Å, 3 Na at 2.39 Å
O ×3 at 0.0000 0.3344 0.0182; neighbours 1 S at 1.48 Å, 3 Na at 2.40–2.43 Å
O ×6 at 0.8846 0.6664 0.8795; neighbours 1 S at 1.48 Å, 3 Na at 2.33–2.41 Å
O ×6 at 0.7813 0.6671 0.1611; neighbours 1 S at 1.47 Å, 3 Na at 2.32–2.46 Å
O ×3 at 0.0000 0.4488 0.1612; neighbours 1 S at 1.48 Å, 3 Na at 2.36–2.42 Å
O ×3 at 0.0000 0.3411 0.3994; neighbours 1 S at 1.48 Å, 3 Na at 2.37–2.44 Å
O ×3 at 0.0000 0.8850 0.3628; neighbours 1 S at 1.47 Å, 3 Na at 2.37 Å
O ×2 at 0.6667 0.3333 0.4563; neighbours 1 S at 1.49 Å, 3 Na at 2.44 Å
O ×1 at 0.0000 0.0000 0.5929; neighbours 1 S at 1.48 Å, 3 Na at 2.41 Å
O ×1 at 0.0000 0.0000 0.2206; neighbours 1 S at 1.48 Å, 3 Na at 2.44 Å
O ×3 at 0.4476 0.4476 0.8839; neighbours 1 S at 1.48 Å, 3 Na at 2.36 Å
F ×3 at 0.3395 0.3395 0.4322; neighbours 6 Na at 2.24–2.36 Å
F ×3 at 0.6524 0.6524 0.7908; neighbours 6 Na at 2.29–2.42 Å
F ×3 at 0.3155 0.3155 0.6408; neighbours 6 Na at 2.22–2.46 Å
F ×3 at 0.3241 0.3241 0.2324; neighbours 6 Na at 2.19–2.30 Å
Volume 583.4 Å³ per formula unit, formation energy -101.35 eV per formula unit

MgHg2Sb4O12
Space group P2 (No. 3), 19 atoms in the conventional cell
Cell: a = 4.838 Å, b = 10.536 Å, c = 4.869 Å, β = 92.62 °
Mg ×1 at 0.0000 0.0814 0.5000; neighbours 4 O at 2.00–2.03 Å
Hg ×1 at 0.5000 0.9495 0.5000; neighbours 4 O at 2.10–2.30 Å
Hg ×1 at 0.0000 0.5177 0.0000; neighbours 6 O at 2.24–2.31 Å
Sb ×1 at 0.5000 0.3502 0.5000; neighbours 6 O at 1.98–2.02 Å
Sb ×1 at 0.5000 0.6556 0.5000; neighbours 6 O at 1.96–2.06 Å
Sb ×1 at 0.0000 0.2190 0.0000; neighbours 4 O at 1.95–2.17 Å
Sb ×1 at 0.0000 0.8150 0.0000; neighbours 6 O at 2.00 Å
O ×2 at 0.6840 0.5040 0.3393; neighbours 2 Sb at 2.01–2.02 Å, 1 Hg at 2.31 Å
O ×2 at 0.6974 0.7869 0.2638; neighbours 2 Sb at 2.01–2.06 Å, 1 Hg at 2.30 Å
O ×2 at 0.7337 0.2153 0.3468; neighbours 2 Sb at 1.98–2.17 Å, 1 Mg at 2.03 Å
O ×2 at 0.2414 0.3474 0.1716; neighbours 2 Sb at 1.95–1.98 Å, 1 Hg at 2.28 Å
O ×2 at 0.1969 0.6815 0.2258; neighbours 2 Sb at 1.96–2.00 Å, 1 Hg at 2.24 Å
O ×2 at 0.1520 0.9613 0.2260; neighbours 1 Mg at 2.00 Å, 1 Sb at 2.01 Å, 1 Hg at 2.10 Å
Volume 247.9 Å³ per formula unit, formation energy -25.34 eV per formula unit

Cs2HgSbBr6
Space group Fm-3m (No. 225), 40 atoms in the conventional cell
Cell: a = 11.263 Å
Cs ×8 at 0.7500 0.2500 0.7500; neighbours 12 Br at 3.98 Å
Hg ×4 at 0.0000 0.0000 0.0000; neighbours 6 Br at 2.86 Å
Sb ×4 at 0.0000 0.5000 0.0000; neighbours 6 Br at 2.77 Å
Br ×24 at 0.7459 0.0000 0.0000; neighbours 1 Sb at 2.77 Å, 1 Hg at 2.86 Å, 4 Cs at 3.98 Å
Volume 357.2 Å³ per formula unit, formation energy -11.61 eV per formula unit

Mg6VCu
Space group Amm2 (No. 38), 16 atoms in the conventional cell
Cell: a = 4.641 Å, b = 7.049 Å, c = 9.550 Å
Mg ×4 at 0.5000 0.2510 0.1227; neighbours 2 Cu at 2.71–3.24 Å, 9 Mg at 2.89–3.51 Å, 2 V at 2.91 Å
Mg ×2 at 0.5000 0.5000 0.8826; neighbours 10 Mg at 2.89–3.19 Å, 2 V at 3.23 Å
Mg ×4 at 0.0000 0.2137 0.8817; neighbours 2 Cu at 2.80 Å, 2 V at 2.94–3.02 Å, 9 Mg at 2.98–3.40 Å
Mg ×2 at 0.0000 0.5000 0.6527; neighbours 10 Mg at 2.93–3.19 Å, 2 V at 3.54 Å
V ×2 at 0.0000 0.5000 0.1172; neighbours 12 Mg at 2.91–3.54 Å, 2 Cu at 3.14 Å
Cu ×2 at 0.5000 0.5000 0.3388; neighbours 8 Mg at 2.71–3.24 Å, 2 V at 3.14 Å
Volume 156.2 Å³ per formula unit, formation energy 1.38 eV per formula unit

Li2CrC3O9
Space group Cc (No. 9), 60 atoms in the conventional cell
Cell: a = 7.017 Å, b = 9.227 Å, c = 9.103 Å, β = 90.82 °
Li ×4 at 0.9446 0.0132 0.0110; neighbours 5 O at 1.98–2.36 Å
Li ×4 at 0.4072 0.6832 0.2683; neighbours 5 O at 1.95–2.35 Å
Cr ×4 at 0.4511 0.2484 0.2364; neighbours 6 O at 1.77–1.99 Å
C ×4 at 0.6494 0.7888 0.0213; neighbours 3 O at 1.24–1.31 Å
C ×4 at 0.2619 0.9618 0.2625; neighbours 3 O at 1.22–1.35 Å
C ×4 at 0.6777 0.7596 0.4701; neighbours 3 O at 1.25–1.30 Å
O ×4 at 0.5451 0.7011 0.0848; neighbours 1 C at 1.24 Å, 2 Li at 1.95–1.98 Å
O ×4 at 0.7961 0.8476 0.0866; neighbours 1 C at 1.30 Å, 1 Cr at 1.96 Å, 1 Li at 1.98 Å
O ×4 at 0.6515 0.1849 0.0990; neighbours 1 C at 1.30 Å, 1 Cr at 1.98 Å, 1 Li at 2.35 Å
O ×4 at 0.3330 0.0827 0.2007; neighbours 1 C at 1.35 Å, 1 Cr at 1.77 Å
O ×4 at 0.3766 0.8848 0.3270; neighbours 1 C at 1.22 Å, 1 Li at 1.95 Å
O ×4 at 0.0848 0.9382 0.2359; neighbours 1 C at 1.28 Å, 1 Cr at 1.99 Å, 1 Li at 2.36 Å
O ×4 at 0.6255 0.1712 0.3841; neighbours 1 C at 1.31 Å, 1 Cr at 1.94 Å, 1 Li at 2.26 Å
O ×4 at 0.7898 0.8328 0.3845; neighbours 1 C at 1.30 Å, 1 Cr at 1.94 Å, 1 Li at 2.12 Å
O ×4 at 0.6030 0.6438 0.4281; neighbours 1 C at 1.25 Å, 2 Li at 1.98–2.02 Å
Volume 147.3 Å³ per formula unit, formation energy -25.90 eV per formula unit

Li4MnW2SbO12
Space group P1 (No. 1), 20 atoms in the conventional cell
Cell: a = 5.018 Å, b = 5.313 Å, c = 7.452 Å, α = 85.63 °, β = 89.32 °, γ = 89.73 °
Li ×1 at 0.0029 0.5726 0.3026; neighbours 6 O at 1.96–2.27 Å
Li ×1 at 0.4943 0.0933 0.7719; neighbours 6 O at 1.97–2.46 Å
Li ×1 at 0.0061 0.5387 0.7583; neighbours 4 O at 1.92–2.43 Å
Li ×1 at 0.4980 0.0774 0.2957; neighbours 6 O at 1.96–2.25 Å
Mn ×1 at 0.4979 0.5072 0.5002; neighbours 6 O at 1.88–2.18 Å
Sb ×1 at 0.0043 0.0058 0.0049; neighbours 6 O at 1.92–2.03 Å
W ×1 at 0.9943 0.0030 0.5047; neighbours 6 O at 1.86–2.02 Å
W ×1 at 0.5093 0.5085 0.0006; neighbours 6 O at 1.82–2.04 Å
O ×1 at 0.6982 0.8050 0.4376; neighbours 1 Mn at 1.90 Å, 1 W at 1.92 Å, 2 Li at 2.00–2.24 Å
O ×1 at 0.8756 0.9796 0.7500; neighbours 1 W at 1.91 Å, 2 Li at 2.01–2.43 Å, 1 Sb at 2.03 Å
O ×1 at 0.6773 0.1739 0.0662; neighbours 1 Sb at 1.93 Å, 2 Li at 1.96–2.46 Å, 1 W at 1.99 Å
O ×1 at 0.8018 0.2952 0.4373; neighbours 1 W at 1.86 Å, 1 Mn at 1.97 Å, 2 Li at 1.99–2.24 Å
O ×1 at 0.1983 0.3017 0.9166; neighbours 1 Sb at 1.92 Å, 2 Li at 1.92–2.17 Å, 1 W at 2.04 Å
O ×1 at 0.6300 0.4689 0.7666; neighbours 1 W at 1.87 Å, 2 Li at 1.92–2.11 Å, 1 Mn at 2.10 Å
O ×1 at 0.3621 0.4771 0.2254; neighbours 1 W at 1.82 Å, 2 Li at 1.96–2.25 Å, 1 Mn at 2.18 Å
O ×1 at 0.8196 0.6769 0.0636; neighbours 1 W at 1.88 Å, 1 Sb at 2.00 Å, 1 Li at 2.05 Å
O ×1 at 0.1841 0.6874 0.5469; neighbours 1 Mn at 1.88 Å, 2 Li at 1.92–2.17 Å, 1 W at 1.93 Å
O ×1 at 0.3147 0.8038 0.9249; neighbours 1 W at 1.90 Å, 1 Sb at 2.00 Å, 1 Li at 2.05 Å
O ×1 at 0.1300 0.9820 0.2505; neighbours 1 Sb at 1.94 Å, 2 Li at 1.96–2.27 Å, 1 W at 2.02 Å
O ×1 at 0.3011 0.1843 0.5468; neighbours 1 W at 1.86 Å, 2 Li at 1.97–2.22 Å, 1 Mn at 1.99 Å
Volume 198.1 Å³ per formula unit, formation energy -43.41 eV per formula unit

---

# Relaxed crystal structures (±5 kJ/mol per atom)

Ce2CrN3
Space group Immm (No. 71), 12 atoms in the conventional cell
Cell: a = 3.394 Å, b = 3.757 Å, c = 12.519 Å
Ce ×4 at 0.5000 0.0000 0.1468; neighbours 7 N at 2.35–2.54 Å
Cr ×2 at 0.0000 0.5000 0.0000; neighbours 4 N at 1.88–2.07 Å
N ×4 at 0.5000 0.0000 0.3346; neighbours 1 Cr at 2.07 Å, 5 Ce at 2.35–2.54 Å
N ×2 at 0.5000 0.5000 0.5000; neighbours 2 Cr at 1.88 Å, 4 Ce at 2.50 Å
Volume 79.8 Å³ per formula unit, formation energy -772 kJ/mol

---

MgCo6O10F2
Space group Pm (No. 6), 19 atoms in the conventional cell
Cell: a = 4.735 Å, b = 2.825 Å, c = 13.165 Å, β = 92.13 °
Mg ×1 at 0.5655 0.0000 0.6746; neighbours 1 F at 1.86 Å, 5 O at 1.96–2.09 Å
Co ×1 at 0.9148 0.5000 0.0182; neighbours 6 O at 1.84–1.92 Å
Co ×1 at 0.0344 0.5000 0.3365; neighbours 5 O at 1.85–1.93 Å, 1 F at 2.31 Å
Co ×1 at 0.0815 0.5000 0.6486; neighbours 4 O at 1.85–1.94 Å, 2 F at 1.94 Å
Co ×1 at 0.4312 0.0000 0.1636; neighbours 4 O at 1.84–1.89 Å, 2 F at 1.92 Å
Co ×1 at 0.5572 0.0000 0.4817; neighbours 6 O at 1.83–2.03 Å
Co ×1 at 0.3924 0.0000 0.8748; neighbours 5 O at 1.79–2.14 Å
O ×1 at 0.1503 0.0000 0.2566; neighbours 3 Co at 1.84–1.86 Å
O ×1 at 0.0715 0.0000 0.9427; neighbours 3 Co at 1.79–1.89 Å
O ×1 at 0.2364 0.0000 0.5793; neighbours 3 Co at 1.85–2.03 Å, 1 Mg at 1.96 Å
O ×1 at 0.3799 0.5000 0.7525; neighbours 3 Co at 1.93–2.14 Å, 2 Mg at 1.97 Å
O ×1 at 0.2677 0.5000 0.0945; neighbours 3 Co at 1.84–1.92 Å
O ×1 at 0.3818 0.5000 0.4178; neighbours 3 Co at 1.83–1.93 Å
O ×1 at 0.7216 0.5000 0.5736; neighbours 3 Co at 1.94–2.00 Å, 2 Mg at 2.09 Å
O ×1 at 0.6147 0.5000 0.9252; neighbours 3 Co at 1.84–1.87 Å
O ×1 at 0.7592 0.0000 0.0865; neighbours 3 Co at 1.84–1.89 Å
O ×1 at 0.8638 0.0000 0.4015; neighbours 3 Co at 1.83–1.85 Å
F ×1 at 0.6203 0.5000 0.2376; neighbours 3 Co at 1.92–2.31 Å
F ×1 at 0.9293 0.0000 0.7321; neighbours 1 Mg at 1.86 Å, 2 Co at 1.94 Å
Volume 176.0 Å³ per formula unit, formation energy -2484 kJ/mol

---

Pt2Ga3
Space group P-3m1 (No. 164), 5 atoms in the conventional cell
Cell: a = 4.233 Å, c = 5.181 Å
Ga ×1 at 0.0000 0.0000 0.5000; neighbours 6 Pt at 2.58 Å
Ga ×2 at 0.3333 0.6667 0.1433; neighbours 5 Pt at 2.49–2.69 Å, 3 Ga at 2.86 Å
Pt ×2 at 0.3333 0.6667 0.6617; neighbours 8 Ga at 2.49–2.69 Å, 3 Pt at 2.96 Å
Volume 80.4 Å³ per formula unit, formation energy -313 kJ/mol